Relaxed crystal structures (computed, ±0.05 eV per atom)

### YbAuSi
Space group P-6m2 (No. 187), 3 atoms in the conventional cell
Cell: a = 4.347 Å, c = 3.595 Å
Yb ×1 at 0.3333 0.6667 0.5000; neighbours 6 Si at 3.09 Å, 6 Au at 3.09 Å, 8 Yb at 3.60–4.35 Å
Si ×1 at 0.0000 0.0000 0.0000; neighbours 3 Au at 2.51 Å, 6 Yb at 3.09 Å
Au ×1 at 0.6667 0.3333 0.0000; neighbours 3 Si at 2.51 Å, 6 Yb at 3.09 Å
Volume 58.8 Å³ per formula unit, formation energy -1.96 eV per formula unit
Same arrangement of atoms: YPtGe, LaMnIn, LuCuGe, SmPdSi

### MnH6SO6
Space group P2_1/c (No. 14), 56 atoms in the conventional cell
Cell: a = 6.637 Å, b = 8.814 Å, c = 10.382 Å, β = 123.71 °
Mn ×4 at 0.7867 0.2576 0.8579; neighbours 6 O at 2.14–2.29 Å
H ×4 at 0.6892 0.6874 0.7313; neighbours 1 O at 0.98 Å
H ×4 at 0.4742 0.3232 0.5263; neighbours 1 O at 0.98 Å
H ×4 at 0.5281 0.5445 0.6495; neighbours 1 O at 0.98 Å
H ×4 at 0.4807 0.9911 0.6306; neighbours 1 O at 0.98 Å
H ×4 at 0.2197 0.0177 0.4789; neighbours 1 O at 0.98 Å
H ×4 at 0.6762 0.8260 0.8982; neighbours 1 O at 0.98 Å
S ×4 at 0.0007 0.0702 0.1737; neighbours 3 O at 1.52–1.55 Å
O ×4 at 0.2125 0.9612 0.2321; neighbours 1 S at 1.52 Å, 1 Mn at 2.14 Å
O ×4 at 0.0571 0.2013 0.0990; neighbours 1 S at 1.55 Å, 1 Mn at 2.18 Å
O ×4 at 0.5311 0.6552 0.6429; neighbours 2 H at 0.98 Å, 1 Mn at 2.29 Å
O ×4 at 0.4867 0.3394 0.6239; neighbours 2 H at 0.98 Å, 1 Mn at 2.24 Å
O ×4 at 0.9557 0.6399 0.1781; neighbours 1 S at 1.53 Å, 1 Mn at 2.14 Å
O ×4 at 0.6895 0.4616 0.9238; neighbours 2 H at 0.98 Å, 1 Mn at 2.15 Å
Volume 126.3 Å³ per formula unit, formation energy -18.84 eV per formula unit

### Pr3MnBi5
Space group P6_3/mcm (No. 193), 18 atoms in the conventional cell
Cell: a = 9.558 Å, c = 6.393 Å
Pr ×6 at 0.6199 0.0000 0.2500; neighbours 9 Bi at 3.22–3.44 Å, 6 Pr at 3.93–4.84 Å, 2 Mn at 3.97 Å
Mn ×2 at 0.0000 0.0000 0.5000; neighbours 6 Bi at 2.96 Å, 2 Mn at 3.20 Å, 6 Pr at 3.97 Å
Bi ×6 at 0.0000 0.7397 0.7500; neighbours 2 Mn at 2.96 Å, 5 Pr at 3.22–3.44 Å
Bi ×4 at 0.6667 0.3333 0.0000; neighbours 2 Bi at 3.20 Å, 6 Pr at 3.39 Å
Volume 252.9 Å³ per formula unit, formation energy -7.42 eV per formula unit
Same arrangement of atoms: U3TaSb5, U3TiSb5, Sm3ZrSb5, La3MnBi5

### Pt3Cd
Space group R-3m (No. 166), 12 atoms in the conventional cell
Cell: a = 2.818 Å, c = 27.324 Å
Cd ×3 at 0.0000 0.0000 0.0000; neighbours 6 Pt at 2.81 Å, 6 Cd at 2.82 Å
Pt ×6 at 0.3333 0.6667 0.9160; neighbours 9 Pt at 2.78–2.82 Å, 3 Cd at 2.81 Å
Pt ×3 at 0.6667 0.3333 0.8333; neighbours 12 Pt at 2.78–2.82 Å
Volume 62.7 Å³ per formula unit, formation energy -0.40 eV per formula unit
Same arrangement of atoms: Mn3Ge, VPt3, MnPd3, CrNi3

### Mg14VAl
Space group P-6m2 (No. 187), 16 atoms in the conventional cell
Cell: a = 6.276 Å, c = 10.073 Å
Mg ×3 at 0.9990 0.4995 0.0000; neighbours 10 Mg at 3.10–3.15 Å, 2 Al at 3.14 Å
Mg ×3 at 0.0017 0.5009 0.5000; neighbours 10 Mg at 3.10–3.15 Å, 2 V at 3.14 Å
Mg ×6 at 0.1620 0.8380 0.2515; neighbours 10 Mg at 3.05–3.23 Å, 1 V at 3.06 Å, 1 Al at 3.09 Å
Mg ×2 at 0.6667 0.3333 0.2506; neighbours 12 Mg at 3.10–3.14 Å
Al ×1 at 0.0000 0.0000 0.0000; neighbours 12 Mg at 3.09–3.14 Å
V ×1 at 0.0000 0.0000 0.5000; neighbours 12 Mg at 3.06–3.14 Å
Volume 343.6 Å³ per formula unit, formation energy 1.24 eV per formula unit
Same arrangement of atoms: Mg14LaNi, Mg14NbSi, Mg14ZrMn, NaMg14Nb

### NaMgRuO3
Space group Amm2 (No. 38), 12 atoms in the conventional cell
Cell: a = 2.875 Å, b = 4.106 Å, c = 10.442 Å
Na ×2 at 0.5000 0.5000 0.3519; neighbours 7 O at 2.22–2.54 Å
Mg ×2 at 0.5000 0.5000 0.6691; neighbours 6 O at 2.07 Å
Ru ×2 at 0.0000 0.0000 0.5010; neighbours 5 O at 1.98–2.07 Å
O ×2 at 0.0000 0.5000 0.5267; neighbours 2 Mg at 2.07 Å, 2 Ru at 2.07 Å, 2 Na at 2.32 Å
O ×2 at 0.5000 0.0000 0.6394; neighbours 2 Ru at 2.04 Å, 2 Mg at 2.08 Å, 1 Na at 2.22 Å
O ×2 at 0.0000 0.5000 0.8118; neighbours 1 Ru at 1.98 Å, 2 Mg at 2.07 Å, 4 Na at 2.54 Å
Volume 61.6 Å³ per formula unit, formation energy -10.18 eV per formula unit

### Ir3C8O8
Space group C2/c (No. 15), 152 atoms in the conventional cell
Cell: a = 16.265 Å, b = 9.702 Å, c = 16.629 Å, β = 117.93 °
Ir ×4 at 0.0000 0.1652 0.2500; neighbours 4 C at 1.90–2.19 Å, 4 Ir at 2.77 Å
Ir ×8 at 0.8994 0.6329 0.7842; neighbours 4 C at 1.90–2.19 Å, 4 Ir at 2.77 Å
Ir ×8 at 0.0921 0.6327 0.8790; neighbours 4 C at 1.90–2.22 Å, 4 Ir at 2.77 Å
Ir ×4 at 0.0000 0.4298 0.7500; neighbours 4 C at 1.90–2.19 Å, 4 Ir at 2.78 Å
C ×8 at 0.7180 0.9559 0.2647; neighbours 1 O at 1.14 Å, 1 Ir at 1.90 Å
C ×8 at 0.6172 0.7745 0.1239; neighbours 1 O at 1.14 Å, 1 Ir at 1.90 Å
C ×8 at 0.3944 0.2438 0.5213; neighbours 1 O at 1.14 Å, 1 Ir at 1.90 Å
C ×8 at 0.4029 0.2032 0.2050; neighbours 1 O at 1.14 Å, 1 Ir at 1.90 Å
C ×8 at 0.8511 0.2129 0.1756; neighbours 1 O at 1.18 Å, 3 Ir at 2.17–2.19 Å
C ×8 at 0.0091 0.4762 0.6253; neighbours 1 O at 1.18 Å, 3 Ir at 2.17–2.22 Å
C ×8 at 0.5000 0.4703 0.8328; neighbours 1 O at 1.13 Å, 1 Ir at 1.90 Å
C ×8 at 0.8017 0.5220 0.5507; neighbours 1 O at 1.14 Å, 1 Ir at 1.90 Å
O ×8 at 0.2162 0.1433 0.3586; neighbours 1 C at 1.18 Å
O ×8 at 0.8441 0.2187 0.6798; neighbours 1 C at 1.14 Å
O ×8 at 0.4880 0.0974 0.4299; neighbours 1 C at 1.18 Å
O ×8 at 0.2602 0.4514 0.9898; neighbours 1 C at 1.14 Å
O ×8 at 0.3861 0.3182 0.4650; neighbours 1 C at 1.14 Å
O ×8 at 0.8742 0.2207 0.4325; neighbours 1 C at 1.14 Å
O ×8 at 0.4984 0.4488 0.1172; neighbours 1 C at 1.13 Å
O ×8 at 0.7901 0.0048 0.2977; neighbours 1 C at 1.14 Å
Volume 289.8 Å³ per formula unit, formation energy -12.22 eV per formula unit

### CaMn2Ge2
Space group I4/mmm (No. 139), 10 atoms in the conventional cell
Cell: a = 4.122 Å, c = 10.921 Å
Ca ×2 at 0.0000 0.0000 0.0000; neighbours 8 Ge at 3.18 Å, 8 Mn at 3.42 Å, 4 Ca at 4.12 Å
Mn ×4 at 0.0000 0.5000 0.7500; neighbours 4 Ge at 2.53 Å, 4 Mn at 2.91 Å, 4 Ca at 3.42 Å
Ge ×4 at 0.5000 0.5000 0.8836; neighbours 4 Mn at 2.53 Å, 1 Ge at 2.54 Å, 4 Ca at 3.18 Å
Volume 92.8 Å³ per formula unit, formation energy -2.07 eV per formula unit
Same arrangement of atoms: YNi2B2, CeMn2Ge2, SrCd2Ge2, ZrNi2P2